Crystal structure (computed, ±0.05 eV per atom)

ScC
Space group Fm-3m (No. 225), 8 atoms in the conventional cell
Cell: a = 4.672 Å
Sc ×4 at 0.5000 0.5000 0.5000; neighbours 6 C at 2.34 Å, 12 Sc at 3.30 Å
C ×4 at 0.0000 0.0000 0.0000; neighbours 6 Sc at 2.34 Å
Volume 25.5 Å³ per formula unit, formation energy -0.54 eV per formula unit

---

Crystal structures

Nb2O5
Space group C2 (No. 5), 14 atoms in the conventional cell
Cell: a = 5.921 Å, b = 5.059 Å, c = 5.693 Å, β = 116.87 °
Nb ×4 at 0.3082 0.5431 0.2083
O ×2 at 0.5000 0.7762 0.0000
O ×4 at 0.4281 0.2088 0.1531
O ×4 at 0.1782 0.0660 0.4584
Volume 76.1 Å³ per formula unit, formation energy -17.31 eV per formula unit

MgGaN
Space group Pnma (No. 62), 12 atoms in the conventional cell
Cell: a = 7.629 Å, b = 3.593 Å, c = 5.794 Å
Mg ×4 at 0.1127 0.7500 0.3828
Ga ×4 at 0.1031 0.7500 0.8979
N ×4 at 0.3201 0.7500 0.0740
Volume 39.7 Å³ per formula unit, formation energy -0.70 eV per formula unit

Ca4OsN4
Space group P-1 (No. 2), 18 atoms in the conventional cell
Cell: a = 6.012 Å, b = 6.064 Å, c = 8.502 Å, α = 87.84 °, β = 70.94 °, γ = 69.70 °
Ca ×2 at 0.7320 0.7828 0.8487
Ca ×2 at 0.1908 0.7252 0.0188
Ca ×2 at 0.0586 0.7362 0.4322
Ca ×2 at 0.5728 0.2023 0.3783
Os ×2 at 0.6217 0.6966 0.2431
N ×2 at 0.2977 0.9836 0.3797
N ×2 at 0.7306 0.9488 0.1131
N ×2 at 0.4157 0.5221 0.2057
N ×2 at 0.1614 0.5092 0.6684
Volume 136.9 Å³ per formula unit, formation energy -5.36 eV per formula unit

Ca4Ti3O10
Space group Pbca (No. 61), 68 atoms in the conventional cell
Cell: a = 5.380 Å, b = 5.433 Å, c = 26.943 Å
Ca ×8 at 0.5046 0.0362 0.0695
Ca ×8 at 0.9932 0.4599 0.2049
Ti ×4 at 0.0000 0.0000 0.0000
Ti ×8 at 0.5011 0.4898 0.1422
O ×8 at 0.7099 0.7102 0.5104
O ×8 at 0.7888 0.2133 0.3492
O ×8 at 0.9373 0.4819 0.7123
O ×8 at 0.2109 0.7917 0.3690
O ×8 at 0.4289 0.4839 0.0704
Volume 196.9 Å³ per formula unit, formation energy -58.29 eV per formula unit

LiAlFeO4
Space group Pnma (No. 62), 28 atoms in the conventional cell
Cell: a = 9.127 Å, b = 2.824 Å, c = 9.849 Å
Li ×4 at 0.0850 0.7500 0.1271
Al ×4 at 0.0014 0.7500 0.6274
Fe ×4 at 0.2251 0.2500 0.8496
O ×4 at 0.1055 0.7500 0.4633
O ×4 at 0.1340 0.7500 0.9385
O ×4 at 0.0836 0.2500 0.7178
O ×4 at 0.1668 0.2500 0.2574
Volume 63.5 Å³ per formula unit, formation energy -15.91 eV per formula unit

HgB4O7
Space group Pbca (No. 61), 96 atoms in the conventional cell
Cell: a = 8.343 Å, b = 8.744 Å, c = 14.095 Å
Hg ×8 at 0.1382 0.6124 0.8840
B ×8 at 0.9554 0.7822 0.5625
B ×8 at 0.7183 0.6487 0.9510
B ×8 at 0.0118 0.8274 0.7350
B ×8 at 0.0157 0.5627 0.6601
O ×8 at 0.9655 0.8830 0.6484
O ×8 at 0.1732 0.5511 0.6178
O ×8 at 0.5432 0.9152 0.6887
O ×8 at 0.9006 0.6329 0.5933
O ×8 at 0.8639 0.8664 0.4939
O ×8 at 0.6171 0.7652 0.9791
O ×8 at 0.5294 0.8288 0.2554
Volume 128.5 Å³ per formula unit, formation energy -28.14 eV per formula unit

MoBr3
Space group P-62m (No. 189), 8 atoms in the conventional cell
Cell: a = 6.531 Å, c = 6.074 Å
Mo ×2 at 0.0000 0.0000 0.2319
Br ×3 at 0.0000 0.3263 0.0000
Br ×3 at 0.0000 0.6907 0.5000
Volume 112.2 Å³ per formula unit, formation energy -2.64 eV per formula unit

Pm2AuSi
Space group Fm-3m (No. 225), 16 atoms in the conventional cell
Cell: a = 7.215 Å
Pm ×8 at 0.2500 0.7500 0.7500
Si ×4 at 0.0000 0.0000 0.0000
Au ×4 at 0.5000 0.5000 0.5000
Volume 93.9 Å³ per formula unit, formation energy -2.70 eV per formula unit